NaLuO2 polymorphs (calculated, from a machine-learned potential, ±3 kJ/mol)

1) R-3m, 52.1 Å³ per formula unit, relative energy 0.5 kJ/mol
   Na: 6 O at 2.48 Å
   Lu: 6 O at 2.24 Å
   O: 3 Lu at 2.24 Å, 3 Na at 2.48 Å
2) C2/c, 51.0 Å³ per formula unit, relative energy 0.0 kJ/mol
   Na: 6 O at 2.37–2.63 Å
   Na: 6 O at 2.35–2.62 Å
   Lu: 6 O at 2.24 Å
   Lu: 6 O at 2.23–2.26 Å
   O: 3 Lu at 2.23–2.25 Å, 3 Na at 2.35–2.63 Å
   O: 3 Lu at 2.24–2.26 Å, 3 Na at 2.36–2.62 Å
3) I4_1/amd, 50.6 Å³ per formula unit, relative energy 5.6 kJ/mol
   Na: 6 O at 2.27–2.75 Å
   Lu: 6 O at 2.22–2.27 Å
   O: 3 Lu at 2.22–2.27 Å, 3 Na at 2.27–2.75 Å

NaMg14Al polymorphs (±2 kcal/mol)

a) P-6m2, 362.1 Å³ per formula unit, relative energy 0.4 kcal/mol
   Na: 12 Mg at 3.18–3.24 Å
   Mg: 10 to 12 Mg at 3.10–3.24 Å, 0 to 2 Al at 3.09–3.18 Å, 0 to 2 Na at 3.18–3.24 Å
   Al: 12 Mg at 3.09–3.18 Å
b) Amm2, 362.4 Å³ per formula unit, relative energy 0.0 kcal/mol
   Na: 10 Mg at 3.16–3.22 Å, 2 Al at 3.19 Å
   Mg: 8 to 12 Mg at 3.12–3.26 Å, 0 to 2 Al at 3.12–3.23 Å, 0 to 2 Na at 3.16–3.22 Å
   Al: 10 Mg at 3.12–3.23 Å, 2 Na at 3.19 Å

NaMg14B polymorphs (±10 kJ/mol)

1) P1, 358.0 Å³ per formula unit, relative energy 0.0 kJ/mol
   Na: 11 Mg at 3.19–3.55 Å
   Mg: 8 to 11 Mg at 2.87–3.51 Å, 0 to 2 Na at 3.19–3.55 Å, 0 to 1 B at 2.46–2.62 Å
   B: 8 Mg at 2.46–2.62 Å
2) Amm2, 353.5 Å³ per formula unit, relative energy 74.8 kJ/mol
   Na: 10 Mg at 2.99–3.28 Å
   Mg: 8 to 12 Mg at 2.95–3.34 Å, 0 to 1 B at 2.42–2.74 Å, 0 to 2 Na at 2.99–3.28 Å
   B: 6 Mg at 2.42–2.74 Å

NaMg14BiO16 polymorphs (±20 kJ/mol)

A) Pmmm, 318.5 Å³ per formula unit, energy above the lowest 18.5 kJ/mol; a = 4.316 Å, b = 8.548 Å, c = 8.634 Å
   Na: 6 O at 2.09–2.28 Å
   Mg: 6 O at 1.98–2.34 Å
   Bi: 6 O at 2.16–2.30 Å
   O: 4 to 6 Mg at 1.98–2.34 Å, 0 to 2 Na at 2.09–2.28 Å, 0 to 2 Bi at 2.16–2.30 Å
B) P4/mmm, 318.0 Å³ per formula unit, energy above the lowest 0.0 kJ/mol; a = 8.578 Å, c = 4.322 Å
   Na: 6 O at 2.16–2.25 Å
   Mg: 6 O at 2.00–2.29 Å
   Bi: 6 O at 2.16–2.27 Å
   O: 4 to 6 Mg at 2.00–2.29 Å, 0 to 2 Na at 2.16–2.25 Å, 0 to 2 Bi at 2.16–2.27 Å